Relaxed crystal structures (computed, machine-learned potential, ±0.7 kcal/mol per atom)

### MgZn2Ni4O8
Space group C2 (No. 5), 30 atoms in the conventional cell
Cell: a = 8.010 Å, b = 8.059 Å, c = 6.518 Å, β = 125.41 °
Mg ×2 at 0.5000 0.6176 0.5000; neighbours 4 O at 1.95 Å
Zn ×2 at 0.5000 0.8814 0.0000; neighbours 4 O at 1.97–1.99 Å
Zn ×2 at 0.0000 0.6008 0.5000; neighbours 4 O at 2.05–2.21 Å
Ni ×4 at 0.7984 0.7547 0.8204; neighbours 5 O at 1.86–2.06 Å
Ni ×4 at 0.9330 0.9988 0.1327; neighbours 5 O at 1.96–2.06 Å
O ×4 at 0.7285 0.4864 0.2357; neighbours 3 Ni at 1.89–2.06 Å, 1 Zn at 2.05 Å
O ×4 at 0.7620 0.5241 0.7701; neighbours 2 Ni at 1.88–2.01 Å, 1 Mg at 1.95 Å, 1 Zn at 1.97 Å
O ×4 at 0.5475 0.7436 0.7851; neighbours 2 Ni at 1.89–2.03 Å, 1 Mg at 1.95 Å, 1 Zn at 1.99 Å
O ×4 at 0.0166 0.7547 0.7926; neighbours 3 Ni at 1.86–2.06 Å, 1 Zn at 2.21 Å
Volume 171.5 Å³ per formula unit, formation energy -397 kcal/mol

---

### Mg14ZnNiO16
Space group P4/mmm (No. 123), 32 atoms in the conventional cell
Cell: a = 8.375 Å, c = 4.188 Å
Mg ×2 at 0.0000 0.5000 0.0000; neighbours 6 O at 2.07–2.09 Å
Mg ×4 at 0.0000 0.2503 0.5000; neighbours 6 O at 2.09 Å
Mg ×4 at 0.5000 0.2510 0.5000; neighbours 6 O at 2.09–2.10 Å
Mg ×4 at 0.2506 0.2506 0.0000; neighbours 6 O at 2.09 Å
Zn ×1 at 0.0000 0.0000 0.0000; neighbours 6 O at 2.09–2.12 Å
Ni ×1 at 0.5000 0.5000 0.0000; neighbours 6 O at 2.09 Å
O ×4 at 0.2531 0.0000 0.0000; neighbours 5 Mg at 2.07–2.10 Å, 1 Zn at 2.12 Å
O ×4 at 0.2495 0.5000 0.0000; neighbours 5 Mg at 2.09 Å, 1 Ni at 2.10 Å
O ×4 at 0.2501 0.2501 0.5000; neighbours 6 Mg at 2.09 Å
O ×1 at 0.0000 0.0000 0.5000; neighbours 2 Zn at 2.09 Å, 4 Mg at 2.10 Å
O ×2 at 0.0000 0.5000 0.5000; neighbours 6 Mg at 2.09 Å
O ×1 at 0.5000 0.5000 0.5000; neighbours 4 Mg at 2.09 Å, 2 Ni at 2.09 Å
Volume 293.8 Å³ per formula unit, formation energy -2158 kcal/mol
Same arrangement of atoms: NaMg14BiO16, Mg14CuVO16, Mg14ZnNbO16, Mg14CuHfO16


Relaxed crystal structures (±1.2 kcal/mol per atom)

MgZn2Ni4O8
Space group Cm (No. 8), 30 atoms in the conventional cell
Cell: a = 9.898 Å, b = 5.815 Å, c = 6.207 Å, β = 124.50 °
Mg ×2; neighbours 6 O at 2.01–2.11 Å
Zn ×2; neighbours 4 O at 1.85–2.08 Å
Zn ×2; neighbours 6 O at 1.97–2.12 Å
Ni ×2; neighbours 4 O at 1.88–2.02 Å
Ni ×4; neighbours 6 O at 1.84–2.17 Å
Ni ×2; neighbours 6 O at 2.06–2.15 Å
O ×2; neighbours 3 Ni at 1.84–1.88 Å, 1 Zn at 1.98 Å
O ×4; neighbours 3 Ni at 1.94–2.15 Å, 1 Mg at 2.11 Å, 1 Zn at 2.12 Å
O ×2; neighbours 4 Ni at 1.99–2.16 Å, 1 Mg at 2.03 Å
O ×2; neighbours 1 Mg at 2.01 Å, 3 Ni at 2.06–2.17 Å, 1 Zn at 2.08 Å
O ×4; neighbours 2 Ni at 1.92–2.15 Å, 2 Zn at 2.02–2.11 Å, 1 Mg at 2.11 Å
O ×2; neighbours 2 Ni at 1.84 Å, 2 Zn at 1.85–1.97 Å
Volume 147.2 Å³ per formula unit, formation energy -491 kcal/mol

MgZn2Ni3O8
Space group P1 (No. 1), 14 atoms in the conventional cell
Cell: a = 4.965 Å, b = 5.433 Å, c = 5.741 Å, α = 62.53 °, β = 86.27 °, γ = 83.16 °
Mg ×1; neighbours 6 O at 2.01–2.11 Å
Zn ×1; neighbours 4 O at 1.92–2.07 Å
Zn ×1; neighbours 4 O at 1.92–2.09 Å
Ni ×1; neighbours 6 O at 1.85–2.14 Å
Ni ×1; neighbours 6 O at 1.87–1.90 Å
Ni ×1; neighbours 6 O at 1.90–2.14 Å
O ×1; neighbours 2 Ni at 1.87–2.00 Å, 1 Zn at 1.93 Å, 1 Mg at 2.01 Å
O ×1; neighbours 2 Ni at 1.89–1.92 Å, 1 Zn at 1.94 Å, 1 Mg at 2.11 Å
O ×1; neighbours 3 Ni at 1.88–1.90 Å, 1 Mg at 2.02 Å
O ×1; neighbours 3 Ni at 1.85–2.14 Å, 1 Mg at 2.02 Å
O ×1; neighbours 2 Ni at 1.90–2.13 Å, 1 Zn at 1.92 Å, 1 Mg at 2.05 Å
O ×1; neighbours 2 Ni at 1.88–1.90 Å, 2 Zn at 1.95–2.09 Å
O ×1; neighbours 2 Ni at 1.89–1.91 Å, 2 Zn at 1.95–2.07 Å
O ×1; neighbours 2 Ni at 1.88–2.14 Å, 1 Zn at 1.92 Å, 1 Mg at 2.09 Å
Volume 136.4 Å³ per formula unit, formation energy -461 kcal/mol

Mg14ZnNiO16
Space group Pmmm (No. 47), 32 atoms in the conventional cell
Cell: a = 4.188 Å, b = 8.373 Å, c = 8.378 Å
Mg ×1; neighbours 6 O at 2.07–2.10 Å
Mg ×1; neighbours 6 O at 2.09 Å
Mg ×2; neighbours 6 O at 2.08–2.10 Å
Mg ×2; neighbours 6 O at 2.09 Å
Mg ×2; neighbours 6 O at 2.09 Å
Mg ×2; neighbours 6 O at 2.08–2.10 Å
Mg ×4; neighbours 6 O at 2.09 Å
Zn ×1; neighbours 6 O at 2.09–2.11 Å
Ni ×1; neighbours 6 O at 2.08–2.10 Å
O ×2; neighbours 5 Mg at 2.07–2.10 Å, 1 Zn at 2.11 Å
O ×2; neighbours 5 Mg at 2.09 Å, 1 Ni at 2.10 Å
O ×4; neighbours 6 Mg at 2.09 Å
O ×1; neighbours 4 Mg at 2.09 Å, 2 Zn at 2.09 Å
O ×1; neighbours 4 Mg at 2.08 Å, 2 Ni at 2.09 Å
O ×1; neighbours 6 Mg at 2.09 Å
O ×1; neighbours 6 Mg at 2.09 Å
O ×2; neighbours 1 Ni at 2.08 Å, 4 Mg at 2.09 Å, 1 Zn at 2.11 Å
O ×2; neighbours 6 Mg at 2.09 Å
Volume 293.8 Å³ per formula unit, formation energy -2159 kcal/mol

MgZn2Ni4O8
Space group P1 (No. 1), 15 atoms in the conventional cell
Cell: a = 2.979 Å, b = 4.952 Å, c = 10.640 Å, α = 78.08 °, β = 82.22 °, γ = 86.17 °
Mg ×1; neighbours 5 O at 2.01–2.20 Å
Zn ×1; neighbours 4 O at 1.90–2.01 Å
Zn ×1; neighbours 5 O at 1.96–2.23 Å
Ni ×1; neighbours 5 O at 1.85–2.08 Å
Ni ×1; neighbours 6 O at 1.87–2.23 Å
Ni ×1; neighbours 4 O at 1.93–1.96 Å
Ni ×1; neighbours 5 O at 1.96–2.16 Å
O ×1; neighbours 3 Ni at 1.94–1.96 Å, 1 Zn at 1.96 Å
O ×1; neighbours 1 Zn at 2.01 Å, 2 Mg at 2.01–2.10 Å, 2 Ni at 2.07–2.16 Å
O ×1; neighbours 3 Ni at 1.88–2.23 Å, 2 Mg at 2.01–2.20 Å
O ×1; neighbours 3 Ni at 1.87–2.08 Å, 1 Zn at 2.09 Å
O ×1; neighbours 2 Ni at 1.85–1.96 Å, 2 Zn at 1.98–2.02 Å
O ×1; neighbours 1 Ni at 1.88 Å, 2 Zn at 1.95–2.00 Å, 1 Mg at 2.05 Å
O ×1; neighbours 3 Ni at 1.87–2.08 Å, 1 Zn at 2.23 Å
O ×1; neighbours 1 Zn at 1.90 Å, 3 Ni at 1.93–2.00 Å
Volume 152.1 Å³ per formula unit, formation energy -489 kcal/mol

Mg3Ni20P6
Space group Fm-3m (No. 225), 116 atoms in the conventional cell
Cell: a = 11.055 Å
Mg ×4; neighbours 12 Ni at 2.73 Å, 6 P at 2.92 Å
Mg ×8; neighbours 16 Ni at 2.56–3.00 Å
Ni ×32; neighbours 3 P at 2.24 Å, 1 Mg at 2.56 Å, 9 Ni at 2.57–2.72 Å
Ni ×48; neighbours 2 P at 2.17 Å, 9 Ni at 2.36–2.73 Å, 3 Mg at 2.73–3.00 Å
P ×24; neighbours 8 Ni at 2.17–2.24 Å, 1 Mg at 2.92 Å
Volume 337.8 Å³ per formula unit, formation energy -329 kcal/mol

Mg5Ni9P7
Space group P-6 (No. 174), 21 atoms in the conventional cell
Cell: a = 9.274 Å, c = 3.642 Å
Mg ×3; neighbours 5 P at 2.57–2.62 Å, 7 Ni at 2.75–2.86 Å, 2 Mg at 3.15 Å
Mg ×1; neighbours 6 P at 2.76 Å, 9 Ni at 2.98–3.02 Å
Mg ×1; neighbours 6 P at 2.80 Å, 9 Ni at 2.96–3.21 Å
Ni ×3; neighbours 4 P at 2.21–2.48 Å, 3 Ni at 2.56–2.68 Å, 4 Mg at 2.77–2.96 Å
Ni ×3; neighbours 4 P at 2.19–2.33 Å, 4 Ni at 2.60–2.68 Å, 4 Mg at 2.75–3.21 Å
Ni ×3; neighbours 4 P at 2.28–2.35 Å, 3 Ni at 2.56–2.60 Å, 5 Mg at 2.75–3.02 Å
P ×3; neighbours 6 Ni at 2.19–2.48 Å, 3 Mg at 2.57–2.76 Å
P ×1; neighbours 3 Ni at 2.35 Å, 6 Mg at 2.58 Å
P ×3; neighbours 5 Ni at 2.21–2.33 Å, 4 Mg at 2.62–2.80 Å
Volume 271.2 Å³ per formula unit, formation energy -310 kcal/mol